# Crystal structures (computed, from a machine-learned potential, ±3 kJ/mol per atom)

La4FeSe6O
Space group P6_3mc (No. 186), 24 atoms in the conventional cell
Cell: a = 9.698 Å, c = 7.028 Å
La ×6 at 0.6017 0.8009 0.6608
La ×2 at 0.6667 0.3333 0.7087
Fe ×2 at 0.0000 0.0000 0.4950
Se ×6 at 0.2467 0.1233 0.7624
Se ×6 at 0.4715 0.9430 0.9463
O ×2 at 0.3333 0.6667 0.5452
Volume 286.2 Å³ per formula unit, formation energy -2554 kJ/mol

La2Fe2Se2O3
Space group I4/mmm (No. 139), 18 atoms in the conventional cell
Cell: a = 4.058 Å, c = 18.595 Å
La ×4 at 0.5000 0.5000 0.8158
Fe ×4 at 0.0000 0.5000 0.5000
Se ×4 at 0.0000 0.0000 0.9035
O ×2 at 0.0000 0.0000 0.5000
O ×4 at 0.0000 0.5000 0.7500
Volume 153.1 Å³ per formula unit, formation energy -2018 kJ/mol

La3SmFe4O12
Space group Pm (No. 6), 20 atoms in the conventional cell
Cell: a = 5.484 Å, b = 7.786 Å, c = 5.576 Å, β = 90.15 °
La ×1 at 0.0079 0.5000 0.0414
La ×1 at 0.5081 0.0000 0.4614
La ×1 at 0.9902 0.0000 0.9570
Sm ×1 at 0.4892 0.5000 0.5518
Fe ×2 at 0.5008 0.7482 0.0019
Fe ×2 at 0.9990 0.2524 0.4996
O ×2 at 0.2139 0.7072 0.7863
O ×2 at 0.2952 0.2997 0.2954
O ×2 at 0.7925 0.2106 0.2078
O ×2 at 0.7109 0.7897 0.7106
O ×1 at 0.5764 0.5000 0.9695
O ×1 at 0.9058 0.5000 0.4836
O ×1 at 0.4233 0.0000 0.0196
O ×1 at 0.0745 0.0000 0.5127
Volume 238.1 Å³ per formula unit, formation energy -5462 kJ/mol

La7SmFe8O24
Space group Pm-3m (No. 221), 40 atoms in the conventional cell
Cell: a = 7.783 Å
La ×3 at 0.5000 0.0000 0.0000
La ×3 at 0.5000 0.0000 0.5000
La ×1 at 0.5000 0.5000 0.5000
Sm ×1 at 0.0000 0.0000 0.0000
Fe ×8 at 0.2494 0.7506 0.7506
O ×12 at 0.5000 0.7502 0.7502
O ×12 at 0.0000 0.7514 0.7514
Volume 471.4 Å³ per formula unit, formation energy -10615 kJ/mol

ZnLaFeSnO6
Space group P1 (No. 1), 10 atoms in the conventional cell
Cell: a = 5.418 Å, b = 5.631 Å, c = 5.846 Å, α = 61.59 °, β = 79.83 °, γ = 61.93 °
La ×1 at 0.2168 0.5412 0.7083
Zn ×1 at 0.4218 0.1167 0.3796
Fe ×1 at 0.5679 0.6901 0.0025
Sn ×1 at 0.9905 0.9803 0.0658
O ×1 at 0.3472 0.5377 0.2764
O ×1 at 0.7036 0.4047 0.8616
O ×1 at 0.2874 0.0890 0.1077
O ×1 at 0.8712 0.7623 0.9597
O ×1 at 0.8278 0.9084 0.4078
O ×1 at 0.2658 0.9696 0.7306
Volume 138.2 Å³ per formula unit, formation energy -2140 kJ/mol

SrLaFeO4
Space group I4mm (No. 107), 14 atoms in the conventional cell
Cell: a = 3.855 Å, c = 12.591 Å
Sr ×2 at 0.5000 0.5000 0.1420
La ×2 at 0.0000 0.0000 0.3590
Fe ×2 at 0.0000 0.0000 0.0068
O ×2 at 0.5000 0.5000 0.3328
O ×2 at 0.0000 0.0000 0.1704
O ×4 at 0.0000 0.5000 0.4944
Volume 93.6 Å³ per formula unit, formation energy -1974 kJ/mol

* * *

# Crystal structures (±0.7 kcal/mol per atom)

### SrLa2Fe3O9
Space group P-1 (No. 2), 60 atoms in the conventional cell
Cell: a = 5.477 Å, b = 9.507 Å, c = 13.475 Å, α = 90.32 °, β = 90.03 °, γ = 90.03 °
Sr ×2 at 0.5136 0.4983 0.2492; neighbours 12 O at 2.49–3.12 Å
Sr ×2 at 0.0139 0.0019 0.7505; neighbours 12 O at 2.50–3.10 Å
La ×2 at 0.5213 0.1689 0.5824; neighbours 12 O at 2.47–3.11 Å
La ×2 at 0.5162 0.8342 0.9147; neighbours 12 O at 2.44–3.07 Å
La ×2 at 0.0169 0.6626 0.0855; neighbours 12 O at 2.46–3.10 Å
La ×2 at 0.0213 0.3301 0.4178; neighbours 12 O at 2.44–3.14 Å
Fe ×1 at 0.5000 0.5000 0.0000; neighbours 6 O at 1.96–1.98 Å
Fe ×2 at 0.5030 0.1668 0.3314; neighbours 6 O at 1.96–1.99 Å
Fe ×1 at 0.0000 0.0000 0.0000; neighbours 6 O at 1.89–1.92 Å
Fe ×2 at 0.9965 0.6665 0.3323; neighbours 6 O at 1.96–1.99 Å
Fe ×2 at 0.5013 0.8315 0.1690; neighbours 6 O at 1.93–2.05 Å
Fe ×1 at 0.5000 0.5000 0.5000; neighbours 6 O at 1.96 Å
Fe ×2 at 0.0000 0.6662 0.8306; neighbours 6 O at 1.94–2.07 Å
Fe ×1 at 0.0000 0.0000 0.5000; neighbours 6 O at 1.95–1.97 Å
O ×2 at 0.2699 0.7647 0.7695; neighbours 2 Fe at 1.94–1.96 Å, 2 La at 2.46–3.11 Å, 2 Sr at 2.67–2.78 Å
O ×2 at 0.2652 0.4257 0.0958; neighbours 2 Fe at 1.96 Å, 1 Sr at 2.56 Å, 3 La at 2.64–3.01 Å
O ×2 at 0.2763 0.0961 0.4351; neighbours 2 Fe at 1.97–1.99 Å, 3 La at 2.49–2.76 Å, 1 Sr at 3.10 Å
O ×2 at 0.7705 0.0661 0.9065; neighbours 2 Fe at 1.89–2.05 Å, 1 Sr at 2.56 Å, 3 La at 2.61–3.02 Å
O ×2 at 0.7712 0.7360 0.2308; neighbours 2 Fe at 1.93–1.96 Å, 2 La at 2.47–3.11 Å, 2 Sr at 2.68–2.77 Å
O ×2 at 0.7760 0.4028 0.5640; neighbours 2 Fe at 1.97 Å, 3 La at 2.48–2.78 Å, 1 Sr at 3.12 Å
O ×2 at 0.7310 0.9439 0.0822; neighbours 2 Fe at 1.92–2.03 Å, 3 La at 2.51–3.10 Å, 1 Sr at 2.70 Å
O ×2 at 0.7276 0.6142 0.4219; neighbours 2 Fe at 1.96 Å, 3 La at 2.47–3.14 Å, 1 Sr at 2.82 Å
O ×2 at 0.7350 0.2741 0.7554; neighbours 2 Fe at 1.93–1.97 Å, 2 Sr at 2.56–3.01 Å, 2 La at 2.61–2.79 Å
O ×2 at 0.2329 0.2237 0.2445; neighbours 2 Fe at 1.94–1.96 Å, 2 Sr at 2.54–3.03 Å, 2 La at 2.61–2.79 Å
O ×2 at 0.2293 0.8879 0.5789; neighbours 2 Fe at 1.96 Å, 3 La at 2.49–3.11 Å, 1 Sr at 2.81 Å
O ×2 at 0.2227 0.5586 0.9164; neighbours 2 Fe at 1.97 Å, 3 La at 2.48–3.07 Å, 1 Sr at 2.71 Å
O ×2 at 0.4974 0.0210 0.7319; neighbours 2 Fe at 1.93–1.97 Å, 2 La at 2.47–3.05 Å, 2 Sr at 2.67–2.85 Å
O ×2 at 0.4889 0.6891 0.0629; neighbours 2 Fe at 1.96–1.98 Å, 3 La at 2.44–2.92 Å, 1 Sr at 3.11 Å
O ×2 at 0.4929 0.3492 0.4001; neighbours 2 Fe at 1.96 Å, 1 Sr at 2.49 Å, 3 La at 2.60–3.01 Å
O ×2 at 0.9950 0.8190 0.9405; neighbours 2 Fe at 1.89–2.07 Å, 3 La at 2.46–2.88 Å, 1 Sr at 3.10 Å
O ×2 at 0.9970 0.4791 0.2710; neighbours 2 Fe at 1.94–1.96 Å, 2 La at 2.44–3.06 Å, 2 Sr at 2.67–2.85 Å
O ×2 at 0.9930 0.1503 0.5986; neighbours 2 Fe at 1.95–1.97 Å, 1 Sr at 2.50 Å, 3 La at 2.60–2.99 Å
Volume 175.4 Å³ per formula unit, formation energy -916 kcal/mol

### SrLa2Fe2O7
Space group I4mm (No. 107), 24 atoms in the conventional cell
Cell: a = 3.879 Å, c = 20.329 Å
Sr ×2 at 0.5000 0.5000 0.1822; neighbours 9 O at 2.41–2.77 Å
La ×2 at 0.0000 0.0000 0.3174; neighbours 9 O at 2.35–2.76 Å
La ×2 at 0.5000 0.5000 0.0055; neighbours 12 O at 2.62–2.87 Å
Fe ×2 at 0.5000 0.5000 0.4042; neighbours 6 O at 1.94–2.11 Å
Fe ×2 at 0.0000 0.0000 0.1007; neighbours 6 O at 1.95–2.06 Å
O ×4 at 0.0000 0.5000 0.4014; neighbours 2 Fe at 1.94 Å, 4 La at 2.58–2.87 Å
O ×4 at 0.5000 0.0000 0.0923; neighbours 2 Fe at 1.95 Å, 2 La at 2.62 Å, 2 Sr at 2.67 Å
O ×2 at 0.5000 0.5000 0.3006; neighbours 1 Fe at 2.11 Å, 1 Sr at 2.41 Å, 4 La at 2.76 Å
O ×2 at 0.0000 0.0000 0.2019; neighbours 1 Fe at 2.06 Å, 1 La at 2.35 Å, 4 Sr at 2.77 Å
O ×2 at 0.5000 0.5000 0.4998; neighbours 2 Fe at 1.94–2.05 Å, 4 La at 2.75 Å
Volume 152.9 Å³ per formula unit, formation energy -792 kcal/mol
Same arrangement of atoms: KBa2Bi2O7, SrNd2Fe2O7, SrLa2Mn2O7

### SrLaFe2O6
Space group R32 (No. 155), 30 atoms in the conventional cell
Cell: a = 5.477 Å, c = 13.286 Å
Sr ×3 at 0.6667 0.3333 0.8333; neighbours 12 O at 2.55–2.93 Å
La ×3 at 0.6667 0.3333 0.3333; neighbours 12 O at 2.49–2.99 Å
Fe ×6 at 0.6667 0.3333 0.0834; neighbours 6 O at 1.94 Å
O ×9 at 0.7987 0.6667 0.1667; neighbours 2 Fe at 1.94 Å, 2 Sr at 2.55–2.93 Å, 2 La at 2.73 Å
O ×9 at 0.4541 0.4541 0.0000; neighbours 2 Fe at 1.95 Å, 2 La at 2.49–2.99 Å, 2 Sr at 2.73 Å
Volume 115.0 Å³ per formula unit, formation energy -588 kcal/mol
Same arrangement of atoms: NaCeTi2O6, LaCeAl2O6